Crystal structures of TaO2F (calculated, from a machine-learned potential, ±0.6 kcal/mol)

A) Pm, 60.3 Å³ per formula unit, relative energy 0.8 kcal/mol
   Ta: 4 O at 1.81–2.09 Å, 2 F at 2.03 Å
   O: 2 Ta at 1.81–2.09 Å
   O: 2 Ta at 1.90–1.94 Å
   F: 2 Ta at 2.03 Å
B) Ama2, 60.4 Å³ per formula unit, relative energy 0.0 kcal/mol
   Ta: 4 O at 1.79–2.20 Å, 2 F at 1.99–2.02 Å
   O: 2 Ta at 1.92 Å
   O: 2 Ta at 1.79–2.20 Å
   F: 2 Ta at 1.99–2.02 Å

---

Mixtures of solids and their lowest-energy products at 0 K

TaF5 + Pd: no products of lower energy found
ZnBr2 + Ni: no products of lower energy found

---

2 TaF5 + 5 Be -> 2 Ta + 5 BeF2   -13.76 ± 0.3 eV
MgCl2 + AsCl5: no products of lower energy found
DyI3 + RhI3: no products of lower energy found
3 WBr6 + 2 Ru -> 2 RuBr3 + 3 WBr4   -1.39 ± 0.5 eV

---

Crystal structures of LiTaF6 (±7 meV/atom)

A) R-3, 104.4 Å³ per formula unit, energy above the lowest 0 meV/atom; a = 5.163 Å, c = 13.563 Å
   Li (0.333, 0.667, 0.167): 6 F at 1.99 Å
   Ta (0.000, 0.000, 0.000): 6 F at 1.90 Å
   F (0.400, 0.392, 0.252): 1 Ta at 1.90 Å, 1 Li at 1.99 Å

B) Fm-3m, 117.8 Å³ per formula unit, energy above the lowest 5 meV/atom; a = 7.781 Å
   Li (0.000, 0.000, 0.000): 6 F at 1.99 Å
   Ta (0.500, 0.500, 0.500): 6 F at 1.90 Å
   F (0.744, 0.000, 0.000): 1 Ta at 1.90 Å, 1 Li at 1.99 Å

---

Mixtures of solids and their lowest-energy products at 0 K

TaF5 + Tl: no products of lower energy found
2 NdF3 + 5 AuF3 → Nd2Au5F21   -1.04 ± 0.2 eV
ThSe2 + Cr: no products of lower energy found
Pr2S3 + RuS2: no products of lower energy found
AlCl3 + Sn: no products of lower energy found
LiBr + Hg2Br2: no products of lower energy found
Dy2Se3 + 2 Pm → Dy + DySe + 2 PmSe   -1.98 ± 0.3 eV
PdCl2 + LaCl3: no products of lower energy found

---

Crystal structures of Fe2Ta9S6

a) P-62m, 300.6 Å³ per formula unit, relative energy 16 meV/atom; a = 10.277 Å, c = 3.286 Å
   Ta (0.462, 0.262, 0.500): 3 S at 2.41–2.52 Å, 2 Fe at 2.47 Å
   Ta (0.543, 0.543, 0.000): 3 S at 2.51–2.55 Å
   Fe (0.333, 0.667, 0.000): 6 Ta at 2.47 Å, 2 Fe at 3.29 Å
   S (0.705, 0.000, 0.000): 5 Ta at 2.52–2.55 Å
   S (0.273, 0.000, 0.500): 4 Ta at 2.41–2.51 Å

b) P-62m, 301.8 Å³ per formula unit, relative energy 0 meV/atom; a = 10.297 Å, c = 6.573 Å
   Ta (0.787, 0.527, 0.500): 3 S at 2.42–2.56 Å, 2 Fe at 2.55 Å
   Ta (0.737, 0.190, 0.000): 3 S at 2.39–2.50 Å, 2 Fe at 2.41 Å
   Ta (0.458, 0.000, 0.252): 3 S at 2.50–2.54 Å
   Fe (0.667, 0.333, 0.783): 6 Ta at 2.41–2.55 Å, 1 Fe at 2.86 Å
   S (0.704, 0.000, 0.264): 5 Ta at 2.50–2.56 Å
   S (0.000, 0.274, 0.000): 4 Ta at 2.39–2.52 Å
   S (0.000, 0.274, 0.500): 4 Ta at 2.42–2.50 Å

---

Crystal structures of MgFe2Ta2O8

a) P1, 155.2 Å³ per formula unit, relative energy 23 meV/atom
   Mg: 6 O at 2.03–2.38 Å
   Ta: 6 O at 1.88–2.11 Å
   Fe: 5 to 6 O at 1.98–2.42 Å
   O: 1 to 2 Ta at 1.88–2.11 Å, 1 to 3 Fe at 1.98–2.42 Å, 0 to 2 Mg at 2.03–2.38 Å
b) P2, 146.0 Å³ per formula unit, relative energy 62 meV/atom
   Mg: 6 O at 1.99–2.14 Å
   Ta: 6 O at 1.88–2.22 Å
   Fe: 6 O at 2.02–2.31 Å
   O: 1 to 2 Ta at 1.88–2.22 Å, 1 to 2 Fe at 2.02–2.31 Å, 0 to 1 Mg at 1.99–2.14 Å
c) P1, 144.4 Å³ per formula unit, relative energy 16 meV/atom
   Mg: 6 O at 1.95–2.18 Å
   Ta: 6 O at 1.85–2.24 Å
   Fe: 5 to 6 O at 1.99–2.58 Å
   O: 1 to 2 Ta at 1.85–2.24 Å, 0 to 1 Mg at 1.95–2.18 Å, 0 to 2 Fe at 1.99–2.58 Å
d) C2, 164.0 Å³ per formula unit, relative energy 0 meV/atom
   Mg: 4 O at 1.97–2.01 Å
   Ta: 6 O at 1.86–2.30 Å
   Fe: 6 O at 2.04–2.25 Å
   O: 1 to 2 Ta at 1.86–2.30 Å, 1 to 2 Fe at 2.04–2.25 Å, 0 to 1 Mg at 1.97–2.01 Å

---

Relaxed crystal structure (±0.05 eV/atom)

TaFeP
Space group Pnma (No. 62), 12 atoms in the conventional cell
Cell: a = 6.100 Å, b = 3.567 Å, c = 6.939 Å
Ta ×4 at 0.5230 0.2500 0.6749; neighbours 6 P at 2.57–3.45 Å, 6 Fe at 2.74–2.85 Å, 6 Ta at 3.03–3.57 Å
Fe ×4 at 0.3577 0.7500 0.9370; neighbours 4 P at 2.25–2.34 Å, 2 Fe at 2.64 Å, 6 Ta at 2.74–2.85 Å
P ×4 at 0.7755 0.2500 0.3788; neighbours 4 Fe at 2.25–2.34 Å, 6 Ta at 2.57–3.45 Å
Volume 37.7 Å³ per formula unit, formation energy -0.858 eV/atom

---

Isostructural TaR2Ga, R = Mn, Fe, Co and Ni, Fm-3m (No. 225) (±0.05 eV per atom)

compound,a (Å),volume per formula unit (Å³),R–Ga distance (Å),formation energy (eV per formula unit)
TaMn2Ga,5.993,53.8,2.60,−0.90
TaFe2Ga,5.896,51.2,2.55,−1.28
TaCo2Ga,5.923,51.9,2.56,−1.66
TaNi2Ga,5.931,52.2,2.57,−1.69

---

Crystal structures of Na6GaTa3Si6O24 (±7 meV/atom)

a) P1, 497.4 Å³ per formula unit, relative energy 2 meV/atom; a = 8.866 Å, b = 8.869 Å, c = 8.894 Å, α = 119.5 °, β = 90.4 °, γ = 119.9 °
   Na: 6 to 8 O at 2.27–2.99 Å
   Ta: 6 O at 1.88–2.05 Å
   Ga: 6 O at 1.90–2.10 Å
   Si: 4 O at 1.58–1.65 Å
   O: 1 Si at 1.58–1.65 Å, 0 to 1 Ta at 1.88–2.05 Å, 0 to 3 Na at 2.27–2.99 Å, 0 to 1 Ga at 1.90–2.10 Å

b) P1, 498.1 Å³ per formula unit, relative energy 0 meV/atom; a = 8.888 Å, b = 8.890 Å, c = 21.833 Å, α = 89.9 °, β = 89.9 °, γ = 60.0 °
   Na: 6 to 8 O at 2.32–3.05 Å
   Ta: 6 O at 1.88–2.06 Å
   Ga: 6 O at 1.90–2.07 Å
   Si: 4 O at 1.58–1.66 Å
   O: 1 Si at 1.58–1.66 Å, 0 to 1 Ga at 1.90–2.07 Å, 0 to 3 Na at 2.32–3.05 Å, 0 to 1 Ta at 1.88–2.06 Å